Crystal structures (calculated, from a machine-learned potential, ±0.05 eV/atom)

### CaPd2Sb
Space group Fm-3m (No. 225), 16 atoms in the conventional cell
Cell: a = 6.668 Å
Ca ×4 at 0.0000 0.0000 0.0000
Sb ×4 at 0.5000 0.0000 0.0000
Pd ×8 at 0.2500 0.2500 0.2500
Volume 74.1 Å³ per formula unit, formation energy -0.743 eV/atom

### Cu2P8Se3Br2
Space group Pbcm (No. 57), 60 atoms in the conventional cell
Cell: a = 8.692 Å, b = 11.902 Å, c = 13.845 Å
Cu ×4 at 0.2944 0.0713 0.7500
Cu ×4 at 0.5057 0.6266 0.2500
P ×8 at 0.5840 0.6956 0.1080
P ×8 at 0.7513 0.6612 0.6104
P ×8 at 0.6980 0.5638 0.0232
P ×8 at 0.0233 0.2580 0.0793
Se ×8 at 0.9188 0.9236 0.8892
Se ×4 at 0.4054 0.7500 0.0000
Br ×4 at 0.7750 0.3735 0.7500
Br ×4 at 0.4144 0.9270 0.2500
Volume 358.0 Å³ per formula unit, formation energy -0.215 eV/atom

* * *

Crystal structures (±0.05 eV per atom)

Ca2AlH10IO8
Space group P1 (No. 1), 22 atoms in the conventional cell
Cell: a = 5.735 Å, b = 5.767 Å, c = 9.296 Å, α = 73.86 °, β = 89.66 °, γ = 60.32 °
Ca ×1; neighbours 7 O at 2.36–2.44 Å
Ca ×1; neighbours 7 O at 2.36–2.45 Å
Al ×1; neighbours 6 O at 1.90 Å
H ×1; neighbours 1 O at 0.97 Å
H ×1; neighbours 1 O at 0.97 Å
H ×1; neighbours 1 O at 0.96 Å
H ×1; neighbours 1 O at 0.96 Å
H ×1; neighbours 1 O at 0.96 Å
H ×1; neighbours 1 O at 0.96 Å
H ×1; neighbours 1 O at 0.96 Å
H ×1; neighbours 1 O at 0.96 Å
H ×1; neighbours 1 O at 0.97 Å
H ×1; neighbours 1 O at 0.97 Å
I ×1
O ×1; neighbours 2 H at 0.97 Å, 1 Ca at 2.42 Å
O ×1; neighbours 1 H at 0.96 Å, 1 Al at 1.91 Å, 2 Ca at 2.36–2.44 Å
O ×1; neighbours 1 H at 0.96 Å, 1 Al at 1.90 Å, 2 Ca at 2.36–2.43 Å
O ×1; neighbours 1 H at 0.96 Å, 1 Al at 1.91 Å, 2 Ca at 2.36–2.44 Å
O ×1; neighbours 1 H at 0.96 Å, 1 Al at 1.91 Å, 2 Ca at 2.36–2.45 Å
O ×1; neighbours 1 H at 0.96 Å, 1 Al at 1.90 Å, 2 Ca at 2.36–2.43 Å
O ×1; neighbours 1 H at 0.96 Å, 1 Al at 1.91 Å, 2 Ca at 2.36–2.43 Å
O ×1; neighbours 2 H at 0.97 Å, 1 Ca at 2.42 Å
Volume 253.4 Å³ per formula unit, formation energy -39.93 eV per formula unit

---

MgW4O9
Space group P2/m (No. 10), 28 atoms in the conventional cell
Cell: a = 9.128 Å, b = 3.830 Å, c = 9.604 Å, β = 96.90 °
Mg ×2; neighbours 6 O at 2.11–2.41 Å
W ×2; neighbours 5 O at 1.92–2.22 Å, 1 W at 2.80 Å
W ×2; neighbours 5 O at 1.92–2.21 Å, 2 W at 2.80–2.87 Å
W ×2; neighbours 6 O at 1.92–2.06 Å
W ×2; neighbours 6 O at 1.87–2.16 Å, 1 W at 2.87 Å
O ×2; neighbours 2 W at 1.88–1.93 Å
O ×2; neighbours 2 W at 1.92 Å, 1 Mg at 2.14 Å
O ×2; neighbours 2 W at 1.92 Å, 1 Mg at 2.26 Å
O ×2; neighbours 2 W at 1.93 Å, 1 Mg at 2.11 Å
O ×2; neighbours 2 W at 1.92 Å, 1 Mg at 2.27 Å
O ×2; neighbours 3 W at 1.87–2.21 Å
O ×2; neighbours 3 W at 2.05–2.16 Å, 2 Mg at 2.41 Å
O ×2; neighbours 3 W at 1.98–2.22 Å
O ×2; neighbours 3 W at 1.96–2.03 Å
Volume 166.6 Å³ per formula unit, formation energy -27.11 eV per formula unit

---

RbMg14Mn
Space group Amm2 (No. 38), 32 atoms in the conventional cell
Cell: a = 10.562 Å, b = 6.497 Å, c = 11.350 Å
Rb ×2; neighbours 14 Mg at 3.23–4.38 Å, 2 Mn at 3.27 Å
Mg ×2; neighbours 12 Mg at 3.15–3.34 Å
Mg ×2; neighbours 12 Mg at 3.12–3.31 Å
Mg ×4; neighbours 2 Mn at 3.03–3.52 Å, 8 Mg at 3.20–3.48 Å, 2 Rb at 3.23–3.31 Å
Mg ×4; neighbours 12 Mg at 3.07–3.36 Å
Mg ×8; neighbours 10 Mg at 3.15–3.37 Å, 1 Mn at 3.28 Å, 1 Rb at 3.43 Å
Mg ×4; neighbours 1 Mn at 3.15 Å, 11 Mg at 3.20–3.35 Å, 2 Rb at 4.38 Å
Mg ×4; neighbours 11 Mg at 3.07–3.48 Å, 1 Rb at 3.33 Å
Mn ×2; neighbours 10 Mg at 3.03–3.52 Å, 2 Rb at 3.27 Å
Volume 389.4 Å³ per formula unit, formation energy 2.81 eV per formula unit

---

NdAg2Si2
Space group I4/mmm (No. 139), 10 atoms in the conventional cell
Cell: a = 4.190 Å, c = 10.615 Å
Nd ×2; neighbours 8 Si at 3.18 Å, 8 Ag at 3.38 Å, 4 Nd at 4.19 Å
Si ×4; neighbours 1 Si at 2.31 Å, 4 Ag at 2.58 Å, 4 Nd at 3.18 Å
Ag ×4; neighbours 4 Si at 2.58 Å, 4 Ag at 2.96 Å, 4 Nd at 3.38 Å
Volume 93.2 Å³ per formula unit, formation energy -2.24 eV per formula unit
Same arrangement of atoms: HoCu2Si2, CaMn2Ge2, CaRh2P2, TmCu2Ge2

---

MnF3
Space group Pnma (No. 62), 16 atoms in the conventional cell
Cell: a = 5.275 Å, b = 7.292 Å, c = 5.250 Å
Mn ×4; neighbours 6 F at 1.81–2.07 Å
F ×4; neighbours 2 Mn at 1.90 Å
F ×8; neighbours 2 Mn at 1.81–2.07 Å
Volume 50.5 Å³ per formula unit, formation energy -10.83 eV per formula unit

---

LiAlS2
Space group Pna2_1 (No. 33), 16 atoms in the conventional cell
Cell: a = 6.460 Å, b = 7.808 Å, c = 6.168 Å
Li ×4; neighbours 4 S at 2.41–2.44 Å
Al ×4; neighbours 4 S at 2.24 Å
S ×4; neighbours 2 Al at 2.24 Å, 2 Li at 2.41 Å
S ×4; neighbours 2 Al at 2.25 Å, 2 Li at 2.42 Å
Volume 77.8 Å³ per formula unit, formation energy -6.12 eV per formula unit